# Crystal structures (computed, ±1.2 kcal/mol per atom)

### KFeSe4O12
Space group P1 (No. 1), 18 atoms in the conventional cell
Cell: a = 5.873 Å, b = 6.790 Å, c = 7.578 Å, α = 92.32 °, β = 108.57 °, γ = 95.39 °
K ×1 at 0.4332 0.0094 0.9813
Fe ×1 at 0.0670 0.5178 0.5789
Se ×1 at 0.2274 0.8557 0.4323
Se ×1 at 0.7273 0.2091 0.5682
Se ×1 at 0.8170 0.6532 0.8765
Se ×1 at 0.2102 0.4691 0.1979
O ×1 at 0.3196 0.7136 0.2453
O ×1 at 0.3711 0.7369 0.6165
O ×1 at 0.5880 0.1826 0.7189
O ×1 at 0.8575 0.8596 0.0002
O ×1 at 0.1901 0.3719 0.3867
O ×1 at 0.9595 0.7269 0.3941
O ×1 at 0.0652 0.6633 0.8083
O ×1 at 0.7128 0.4380 0.4913
O ×1 at 0.0311 0.2381 0.6651
O ×1 at 0.6358 0.0400 0.3975
O ×1 at 0.9198 0.4626 0.0620
O ×1 at 0.3675 0.3664 0.0934
Volume 284.4 Å³ per formula unit, formation energy -412 kcal/mol

### Hg3S2Cl2
Space group Pm-3n (No. 223), 224 atoms in the conventional cell
Cell: a = 17.835 Å
Hg ×24 at 0.8570 0.3570 0.7500
Hg ×24 at 0.6405 0.3856 0.0000
Hg ×24 at 0.6360 0.5000 0.6456
Hg ×24 at 0.8623 0.5000 0.6146
S ×16 at 0.6338 0.3662 0.6338
S ×48 at 0.8665 0.3667 0.8842
Cl ×2 at 0.5000 0.5000 0.5000
Cl ×6 at 0.7500 0.5000 0.0000
Cl ×6 at 0.0000 0.5000 0.0000
Cl ×6 at 0.0000 0.5000 0.7500
Cl ×8 at 0.7500 0.2500 0.7500
Cl ×12 at 0.7432 0.5000 0.5000
Cl ×24 at 0.0000 0.2602 0.7537
Volume 177.3 Å³ per formula unit, formation energy -86 kcal/mol

### Pb3Fe2Te2O12
Space group Cc (No. 9), 76 atoms in the conventional cell
Cell: a = 9.830 Å, b = 15.294 Å, c = 7.160 Å, β = 111.60 °
Fe ×4 at 0.9740 0.5045 0.1227
Fe ×4 at 0.9824 0.8388 0.6592
Te ×4 at 0.5942 0.4956 0.3925
Te ×4 at 0.0920 0.6631 0.8655
Pb ×4 at 0.2627 0.4325 0.0118
Pb ×4 at 0.7193 0.3071 0.2456
Pb ×4 at 0.8746 0.6760 0.3153
O ×4 at 0.9055 0.3843 0.1925
O ×4 at 0.2827 0.2889 0.5194
O ×4 at 0.6696 0.3967 0.8379
O ×4 at 0.5919 0.5525 0.6344
O ×4 at 0.7794 0.5567 0.0115
O ×4 at 0.9959 0.7657 0.9126
O ×4 at 0.9992 0.5495 0.3941
O ×4 at 0.0007 0.8913 0.4160
O ×4 at 0.1749 0.4400 0.2954
O ×4 at 0.0817 0.6120 0.1020
O ×4 at 0.4086 0.4513 0.7429
O ×4 at 0.0914 0.7285 0.6317
Volume 250.2 Å³ per formula unit, formation energy -596 kcal/mol

### V2NiSb
Space group F-43m (No. 216), 16 atoms in the conventional cell
Cell: a = 6.131 Å
V ×4 at 0.0000 0.5000 0.0000
V ×4 at 0.7500 0.7500 0.7500
Ni ×4 at 0.5000 0.0000 0.5000
Sb ×4 at 0.7500 0.2500 0.7500
Volume 57.6 Å³ per formula unit, formation energy 0 kcal/mol
Same arrangement of atoms: Li2CdTl, TiTaW2, Li2AgSb, LiCu2In

### FeOF
Space group Fddd (No. 70), 48 atoms in the conventional cell, origin choice 2
Cell: a = 6.761 Å, b = 7.571 Å, c = 9.464 Å
Fe ×16 at 0.8750 0.5771 0.3750
O ×16 at 0.8750 0.8750 0.7389
F ×16 at 0.5000 0.7500 0.7500
Volume 30.3 Å³ per formula unit, formation energy -141 kcal/mol

### Na14Zn4Hf4Si7S5O48
Space group P1 (No. 1), 246 atoms in the conventional cell
Cell: a = 9.044 Å, b = 15.573 Å, c = 21.936 Å, α = 90.94 °, β = 90.05 °, γ = 90.37 °
Na: neighbours 5 to 8 O at 2.24–3.05 Å
Hf: neighbours 6 O at 1.91–2.35 Å
Zn: neighbours 3 to 5 O at 1.89–2.31 Å
Si: neighbours 4 O at 1.59–1.69 Å
S: neighbours 4 O at 1.44–1.52 Å
O: neighbours 0 to 1 Si at 1.59–1.69 Å, 0 to 1 Zn at 1.89–2.31 Å, 0 to 4 Na at 2.24–3.05 Å, 0 to 1 S at 1.44–1.52 Å, 0 to 1 Hf at 1.91–2.35 Å
Volume 1029.7 Å³ per formula unit, formation energy -4781 kcal/mol